## Isostructural MBr, M = K, Rb and Cs, Pm-3m (No. 221) (computed, ±3 kJ/mol per atom)

| compound | a (Å) | M–Br distance (Å) | formation energy from the elements (kJ/mol) |
| --- | --- | --- | --- |
| KBr | 3.919 | 3.39 | -377 |
| RbBr | 4.060 | 3.52 | -385 |
| CsBr | 4.237 | 3.67 | -400 |

---

## Isostructural TCNO, T = K, Rb and Cs, Ima2 (No. 46) (±0.7 kcal/mol per atom)

compound  a (Å)  b (Å)  c (Å)  volume per formula unit (Å³)  formation energy (kcal/mol)
KCNO      6.879  5.986  6.037  62.2                          -101
RbCNO     7.306  6.184  6.226  70.3                          -101
CsCNO     7.870  6.431  6.471  81.9                          -102